## Crystal structures (computed, machine-learned potential, ±0.7 kcal/mol per atom)

KBaGdMo3O12
Space group C2 (No. 5), 72 atoms in the conventional cell
Cell: a = 17.373 Å, b = 12.084 Å, c = 5.304 Å, β = 106.14 °
K ×4 at 0.8361 0.8717 0.3324; neighbours 8 O at 2.69–2.89 Å
Ba ×4 at 0.1662 0.1230 0.1754; neighbours 9 O at 2.67–3.48 Å
Gd ×2 at 0.5000 0.1220 0.5000; neighbours 8 O at 2.34–2.47 Å
Gd ×2 at 0.5000 0.8839 0.0000; neighbours 8 O at 2.37–2.43 Å
Mo ×2 at 0.5000 0.3535 0.0000; neighbours 4 O at 1.75–1.79 Å
Mo ×2 at 0.5000 0.6503 0.5000; neighbours 4 O at 1.75–1.80 Å
Mo ×4 at 0.6561 0.8892 0.6533; neighbours 4 O at 1.73–1.84 Å
Mo ×4 at 0.3429 0.1103 0.8499; neighbours 4 O at 1.74–1.86 Å
O ×4 at 0.5762 0.0368 0.9037; neighbours 1 Mo at 1.86 Å, 2 Gd at 2.41 Å
O ×4 at 0.4241 0.9615 0.5935; neighbours 1 Mo at 1.84 Å, 2 Gd at 2.38–2.47 Å
O ×4 at 0.0771 0.9389 0.1813; neighbours 1 Mo at 1.75 Å, 1 Ba at 2.72 Å, 1 K at 2.72 Å
O ×4 at 0.9215 0.0672 0.3219; neighbours 1 Mo at 1.75 Å, 2 Ba at 2.74–3.48 Å, 1 K at 2.80 Å
O ×4 at 0.7301 0.0315 0.3715; neighbours 1 Mo at 1.75 Å, 1 K at 2.72 Å, 1 Ba at 2.80 Å
O ×4 at 0.2718 0.9698 0.1292; neighbours 1 Mo at 1.75 Å, 1 Ba at 2.67 Å, 1 K at 2.89 Å
O ×4 at 0.4593 0.2707 0.2114; neighbours 1 Mo at 1.79 Å, 1 Gd at 2.34 Å, 1 K at 2.69 Å
O ×4 at 0.5410 0.7294 0.2816; neighbours 1 Mo at 1.80 Å, 1 Gd at 2.37 Å, 1 Ba at 2.72 Å
O ×4 at 0.6110 0.1881 0.3508; neighbours 1 Mo at 1.77 Å, 1 Gd at 2.41 Å, 1 K at 2.78 Å
O ×4 at 0.3898 0.8088 0.1454; neighbours 1 Mo at 1.79 Å, 1 Gd at 2.43 Å, 1 Ba at 2.82 Å
O ×4 at 0.2922 0.1985 0.0066; neighbours 1 Mo at 1.74 Å, 1 K at 2.69 Å, 1 Ba at 2.74 Å
O ×4 at 0.7056 0.7999 0.4963; neighbours 1 Mo at 1.73 Å, 1 Ba at 2.70 Å, 1 K at 2.78 Å
Volume 267.4 Å³ per formula unit, formation energy −1082 kcal/mol

---

KBaGdWO6
Space group F-43m (No. 216), 40 atoms in the conventional cell
Cell: a = 8.362 Å
K ×4 at 0.7500 0.7500 0.7500; neighbours 12 O at 2.96 Å
Ba ×4 at 0.7500 0.7500 0.2500; neighbours 12 O at 2.96 Å
Gd ×4 at 0.5000 0.5000 0.5000; neighbours 6 O at 2.26 Å
W ×4 at 0.5000 0.0000 0.5000; neighbours 6 O at 1.92 Å
O ×24 at 0.2704 0.0000 0.5000; neighbours 1 W at 1.92 Å, 1 Gd at 2.26 Å, 2 K at 2.96 Å, 2 Ba at 2.96 Å
Volume 146.2 Å³ per formula unit, formation energy −681 kcal/mol
Same arrangement of atoms: CaDyMnSnO6, KLaTiSnO6, SrCaSmFeO6, NaLaEuWO6

---

KBaGdWO6
Space group P4_2/mmc (No. 131), 20 atoms in the conventional cell
Cell: a = 5.914 Å, c = 8.370 Å
K ×2 at 0.0000 0.0000 0.2500; neighbours 12 O at 2.96–3.00 Å
Ba ×2 at 0.5000 0.5000 0.7500; neighbours 12 O at 2.93–2.96 Å
Gd ×2 at 0.5000 0.0000 0.5000; neighbours 6 O at 2.26 Å
W ×2 at 0.5000 0.0000 0.0000; neighbours 6 O at 1.92 Å
O ×8 at 0.2761 0.7644 0.0000; neighbours 1 W at 1.92 Å, 1 Gd at 2.26 Å, 2 Ba at 2.93 Å, 2 K at 3.00 Å
O ×4 at 0.5000 0.0000 0.7706; neighbours 1 W at 1.92 Å, 1 Gd at 2.27 Å, 2 Ba at 2.96 Å, 2 K at 2.96 Å
Volume 146.4 Å³ per formula unit, formation energy −682 kcal/mol
Same arrangement of atoms: KBaLaSeO6, KBaPrBiO6, BaSrCoPrO6, KSrPrMnO6